Relaxed crystal structures (calculated, ±0.05 eV/atom)

CsDyW2O8
Space group C2/c (No. 15), 48 atoms in the conventional cell
Cell: a = 10.691 Å, b = 10.532 Å, c = 7.560 Å, β = 130.16 °
Cs ×4; neighbours 14 O at 2.92–3.90 Å
Dy ×4; neighbours 8 O at 2.29–2.73 Å
W ×8; neighbours 6 O at 1.78–2.28 Å
O ×8; neighbours 2 W at 1.78–2.28 Å, 2 Cs at 2.92 Å
O ×8; neighbours 1 W at 1.83 Å, 2 Dy at 2.38–2.73 Å, 2 Cs at 3.10–3.90 Å
O ×8; neighbours 2 W at 1.98–2.07 Å, 1 Dy at 2.29 Å, 1 Cs at 3.09 Å
O ×8; neighbours 1 W at 1.79 Å, 1 Dy at 2.30 Å, 2 Cs at 2.99–3.34 Å
Volume 162.6 Å³ per formula unit, formation energy -2.720 eV/atom

Cu3N4Cl4O
Space group P1 (No. 1), 12 atoms in the conventional cell
Cell: a = 6.064 Å, b = 6.141 Å, c = 7.857 Å, α = 77.62 °, β = 86.81 °, γ = 61.29 °
Cu ×1; neighbours 1 O at 1.85 Å, 3 Cl at 2.25–2.30 Å
Cu ×1; neighbours 1 O at 1.86 Å, 3 Cl at 2.29–2.31 Å
Cu ×1; neighbours 1 O at 1.83 Å, 3 Cl at 2.23–2.86 Å, 1 N at 2.24 Å
N ×1; neighbours 1 N at 1.10 Å
N ×1; neighbours 1 N at 1.10 Å
N ×1; neighbours 1 N at 1.10 Å
N ×1; neighbours 1 N at 1.10 Å, 1 Cu at 2.24 Å
Cl ×1; neighbours 2 Cu at 2.23–2.31 Å
Cl ×1; neighbours 2 Cu at 2.26–2.29 Å
Cl ×1; neighbours 3 Cu at 2.25–2.86 Å
Cl ×1; neighbours 2 Cu at 2.30–2.33 Å
O ×1; neighbours 3 Cu at 1.83–1.86 Å
Volume 250.3 Å³ per formula unit, formation energy -0.426 eV/atom

BaMg14Cr
Space group P-6m2 (No. 187), 16 atoms in the conventional cell
Cell: a = 6.562 Å, c = 10.474 Å
Ba ×1; neighbours 12 Mg at 3.28–3.41 Å
Mg ×3; neighbours 10 Mg at 3.12–3.44 Å, 2 Ba at 3.28 Å
Mg ×3; neighbours 10 Mg at 3.07–3.36 Å, 2 Cr at 3.28 Å
Mg ×6; neighbours 1 Cr at 3.07 Å, 10 Mg at 3.07–3.38 Å, 1 Ba at 3.41 Å
Mg ×2; neighbours 12 Mg at 3.19–3.31 Å
Cr ×1; neighbours 12 Mg at 3.07–3.28 Å
Volume 390.6 Å³ per formula unit, formation energy 0.143 eV/atom
Same arrangement of atoms: LiMg14Ti, LiMg14Zr, Mg14YBi, Mg14NiGa

Tm5Pd2Bi
Space group I4/mcm (No. 140), 32 atoms in the conventional cell
Cell: a = 7.726 Å, c = 13.152 Å
Tm ×4; neighbours 4 Pd at 2.99 Å, 2 Bi at 3.29 Å, 8 Tm at 3.46 Å
Tm ×16; neighbours 3 Pd at 2.92 Å, 2 Bi at 3.26 Å, 11 Tm at 3.37–4.14 Å
Bi ×4; neighbours 10 Tm at 3.26–3.29 Å
Pd ×8; neighbours 8 Tm at 2.92–2.99 Å, 1 Pd at 3.01 Å
Volume 196.2 Å³ per formula unit, formation energy -0.777 eV/atom
Same arrangement of atoms: Tb5Pd2Sb, Er5Au2Sb, Er5Pd2Sb, Ho5Co2Bi

Li3Fe2B2O8
Space group Pc (No. 7), 30 atoms in the conventional cell
Cell: a = 5.476 Å, b = 5.443 Å, c = 10.014 Å, β = 94.11 °
Li ×2; neighbours 5 O at 1.95–2.13 Å
Li ×2; neighbours 4 O at 1.88–2.10 Å
Li ×2; neighbours 5 O at 1.96–2.14 Å
Fe ×2; neighbours 5 O at 1.77–2.01 Å
Fe ×2; neighbours 5 O at 1.83–2.16 Å
B ×2; neighbours 3 O at 1.37–1.41 Å
B ×2; neighbours 3 O at 1.38–1.41 Å
O ×2; neighbours 1 B at 1.37 Å, 3 Li at 1.96–2.13 Å, 1 Fe at 2.16 Å
O ×2; neighbours 1 B at 1.41 Å, 1 Fe at 1.84 Å, 1 Li at 2.08 Å
O ×2; neighbours 1 B at 1.37 Å, 1 Fe at 1.89 Å, 1 Li at 2.01 Å
O ×2; neighbours 2 Fe at 1.77–1.83 Å, 1 Li at 1.95 Å
O ×2; neighbours 2 Fe at 1.80–1.88 Å, 2 Li at 1.88–2.04 Å
O ×2; neighbours 1 B at 1.38 Å, 2 Li at 1.98–2.03 Å, 1 Fe at 2.01 Å
O ×2; neighbours 1 B at 1.38 Å, 2 Li at 1.97–2.14 Å, 1 Fe at 2.01 Å
O ×2; neighbours 1 B at 1.41 Å, 1 Fe at 1.91 Å, 2 Li at 2.07–2.11 Å
Volume 148.9 Å³ per formula unit, formation energy -2.116 eV/atom

KPtH12C2PN2Cl2O4
Space group P-1 (No. 2), 50 atoms in the conventional cell
Cell: a = 7.909 Å, b = 8.687 Å, c = 8.826 Å, α = 84.30 °, β = 68.73 °, γ = 85.58 °
K ×2; neighbours 5 O at 2.72–3.06 Å, 3 Cl at 3.11–3.16 Å
P ×2; neighbours 2 O at 1.50 Å, 2 C at 1.81 Å
H ×2; neighbours 1 C at 1.09 Å
H ×2; neighbours 1 C at 1.09 Å
H ×2; neighbours 1 C at 1.09 Å
H ×2; neighbours 1 C at 1.09 Å
H ×2; neighbours 1 N at 1.02 Å
H ×2; neighbours 1 N at 1.03 Å
H ×2; neighbours 1 O at 0.98 Å
H ×2; neighbours 1 N at 1.02 Å
H ×2; neighbours 1 N at 1.03 Å
H ×2; neighbours 1 O at 0.98 Å
H ×2; neighbours 1 O at 0.97 Å
H ×2; neighbours 1 O at 0.97 Å
Pt ×2; neighbours 2 N at 2.04 Å, 2 Cl at 2.31 Å
C ×2; neighbours 2 H at 1.09 Å, 1 N at 1.48 Å, 1 P at 1.81 Å
C ×2; neighbours 2 H at 1.09 Å, 1 N at 1.48 Å, 1 P at 1.81 Å
N ×2; neighbours 2 H at 1.02 Å, 1 C at 1.48 Å, 1 Pt at 2.04 Å
N ×2; neighbours 2 H at 1.02 Å, 1 C at 1.48 Å, 1 Pt at 2.05 Å
Cl ×2; neighbours 1 Pt at 2.31 Å, 1 K at 3.11 Å
Cl ×2; neighbours 1 Pt at 2.32 Å, 2 K at 3.12–3.16 Å
O ×2; neighbours 1 P at 1.50 Å, 1 K at 2.72 Å
O ×2; neighbours 1 P at 1.51 Å, 1 K at 3.00 Å
O ×2; neighbours 2 H at 0.97 Å, 1 K at 2.79 Å
O ×2; neighbours 2 H at 0.97 Å, 2 K at 2.85–3.06 Å
Volume 280.9 Å³ per formula unit, formation energy -0.834 eV/atom

Tl3PbI5
Space group P2_12_12_1 (No. 19), 36 atoms in the conventional cell
Cell: a = 8.804 Å, b = 9.540 Å, c = 15.969 Å
Tl ×4; neighbours 8 I at 3.37–3.72 Å
Tl ×4; neighbours 7 I at 3.41–3.61 Å
Tl ×4; neighbours 8 I at 3.44–3.88 Å
Pb ×4; neighbours 7 I at 3.12–3.48 Å
I ×4; neighbours 1 Pb at 3.12 Å, 5 Tl at 3.49–3.72 Å
I ×4; neighbours 2 Pb at 3.35–3.48 Å, 4 Tl at 3.44–3.64 Å
I ×4; neighbours 2 Pb at 3.16–3.47 Å, 4 Tl at 3.44–3.54 Å
I ×4; neighbours 1 Pb at 3.29 Å, 5 Tl at 3.40–3.74 Å
I ×4; neighbours 1 Pb at 3.27 Å, 5 Tl at 3.37–3.88 Å
Volume 335.3 Å³ per formula unit, formation energy -0.636 eV/atom

Cs3Pb2P7O21
Space group P-1 (No. 2), 66 atoms in the conventional cell
Cell: a = 6.743 Å, b = 7.821 Å, c = 21.976 Å, α = 86.46 °, β = 83.14 °, γ = 66.04 °
Cs ×2; neighbours 15 O at 3.07–4.03 Å
Cs ×2; neighbours 14 O at 2.95–4.00 Å
Cs ×2; neighbours 11 O at 2.99–3.83 Å
P ×2; neighbours 4 O at 1.48–1.61 Å
P ×2; neighbours 4 O at 1.48–1.61 Å
P ×2; neighbours 4 O at 1.48–1.62 Å
P ×2; neighbours 4 O at 1.48–1.61 Å
P ×2; neighbours 4 O at 1.48–1.60 Å
P ×2; neighbours 4 O at 1.48–1.61 Å
P ×2; neighbours 4 O at 1.48–1.60 Å
Pb ×2; neighbours 7 O at 2.47–2.70 Å
Pb ×2; neighbours 7 O at 2.46–2.74 Å
O ×2; neighbours 1 P at 1.48 Å, 1 Pb at 2.63 Å, 2 Cs at 3.11–3.56 Å
O ×2; neighbours 2 P at 1.60 Å, 2 Cs at 3.18–3.69 Å
O ×2; neighbours 1 P at 1.48 Å, 1 Pb at 2.47 Å, 3 Cs at 3.26–3.83 Å
O ×2; neighbours 2 P at 1.60 Å, 1 Cs at 3.81 Å
O ×2; neighbours 1 P at 1.48 Å, 1 Pb at 2.52 Å, 2 Cs at 3.26–3.53 Å
O ×2; neighbours 1 P at 1.48 Å, 1 Pb at 2.57 Å, 2 Cs at 2.95–3.32 Å
O ×2; neighbours 1 P at 1.49 Å, 1 Pb at 2.55 Å, 3 Cs at 3.11–3.54 Å
O ×2; neighbours 2 P at 1.61 Å, 2 Cs at 3.13–3.81 Å
O ×2; neighbours 1 P at 1.48 Å, 1 Pb at 2.60 Å, 1 Cs at 3.17 Å
O ×2; neighbours 1 P at 1.48 Å, 1 Pb at 2.66 Å, 2 Cs at 2.96–3.99 Å
O ×2; neighbours 2 P at 1.60–1.62 Å, 1 Cs at 3.26 Å
O ×2; neighbours 1 P at 1.48 Å, 1 Pb at 2.61 Å, 3 Cs at 3.28–3.83 Å
O ×2; neighbours 1 P at 1.48 Å, 1 Pb at 2.74 Å, 2 Cs at 3.25–3.81 Å
O ×2; neighbours 1 P at 1.48 Å, 1 Pb at 2.70 Å, 2 Cs at 3.07–3.82 Å
O ×2; neighbours 1 P at 1.49 Å, 1 Pb at 2.51 Å, 2 Cs at 3.28–4.00 Å
O ×2; neighbours 1 P at 1.48 Å, 1 Pb at 2.60 Å, 2 Cs at 3.21–3.31 Å
O ×2; neighbours 2 P at 1.61 Å, 2 Cs at 3.32–3.91 Å
O ×2; neighbours 2 P at 1.59 Å, 1 Cs at 3.29 Å
O ×2; neighbours 1 P at 1.48 Å, 1 Pb at 2.56 Å, 1 Cs at 2.99 Å
O ×2; neighbours 2 P at 1.59–1.61 Å, 2 Cs at 3.22–4.03 Å
O ×2; neighbours 1 P at 1.49 Å, 1 Pb at 2.46 Å, 2 Cs at 3.11–3.36 Å
Volume 525.7 Å³ per formula unit, formation energy -2.398 eV/atom